# Crystal structure (calculated, machine-learned potential, ±0.03 eV per atom)

### CrF3
Space group R-3c (No. 167), 24 atoms in the conventional cell
Cell: a = 4.927 Å, c = 13.208 Å
Cr ×6 at 0.6667 0.3333 0.8333; neighbours 6 F at 1.90 Å
F ×18 at 0.0419 0.3333 0.5833; neighbours 2 Cr at 1.90 Å
Volume 46.3 Å³ per formula unit, formation energy -11.90 eV per formula unit